Crystal structures (calculated, ±5 kJ/mol per atom)

### B
Space group Pnnm (No. 58), 28 atoms in the conventional cell
Cell: a = 5.022 Å, b = 5.587 Å, c = 6.918 Å
B ×8 at 0.1535 0.9071 0.7919; neighbours 6 B at 1.75–1.86 Å
B ×4 at 0.6474 0.7715 0.5000; neighbours 6 B at 1.66–1.80 Å
B ×4 at 0.3359 0.9921 0.0000; neighbours 6 B at 1.65–1.77 Å
B ×8 at 0.8397 0.7813 0.8741; neighbours 7 B at 1.74–1.91 Å
B ×4 at 0.6697 0.5193 0.0000; neighbours 4 B at 1.66–1.91 Å
Volume 6.9 Å³ per formula unit, formation energy 3 kJ/mol

### IrAg
Space group P-6m2 (No. 187), 2 atoms in the conventional cell
Cell: a = 2.714 Å, c = 4.788 Å
Ag ×1 at 0.3333 0.6667 0.0000; neighbours 6 Ag at 2.71 Å, 6 Ir at 2.86 Å
Ir ×1 at 0.0000 0.0000 0.5000; neighbours 6 Ir at 2.71 Å, 6 Ag at 2.86 Å
Volume 30.6 Å³ per formula unit, formation energy 71 kJ/mol